## Relaxed crystal structures (calculated, ±1.2 kcal/mol per atom)

Mg6CBi
Space group Pm (No. 6), 16 atoms in the conventional cell
Cell: a = 6.657 Å, b = 4.344 Å, c = 12.840 Å, β = 104.73 °
Mg ×1 at 0.2008 0.5000 0.0343
Mg ×1 at 0.6125 0.5000 0.8758
Mg ×1 at 0.6773 0.5000 0.6257
Mg ×1 at 0.1811 0.5000 0.7098
Mg ×1 at 0.9380 0.0000 0.5531
Mg ×1 at 0.8512 0.0000 0.7917
Mg ×1 at 0.1843 0.5000 0.4631
Mg ×1 at 0.7346 0.5000 0.3876
Mg ×1 at 0.7111 0.5000 0.1418
Mg ×1 at 0.4318 0.0000 0.2081
Mg ×1 at 0.8904 0.0000 0.0343
Mg ×1 at 0.0004 0.0000 0.2811
Bi ×1 at 0.3062 0.0000 0.8755
Bi ×1 at 0.4545 0.0000 0.4502
C ×1 at 0.9554 0.5000 0.5550
C ×1 at 0.8706 0.5000 0.0128
Volume 179.5 Å³ per formula unit, formation energy 19 kcal/mol

Cr2Fe3SnP6O24
Space group P1 (No. 1), 36 atoms in the conventional cell
Cell: a = 8.332 Å, b = 8.383 Å, c = 8.462 Å, α = 60.95 °, β = 61.12 °, γ = 61.48 °
Cr ×1 at 0.0022 0.0032 0.0047
Cr ×1 at 0.4992 0.4993 0.4993
Fe ×1 at 0.1433 0.1446 0.1458
Fe ×1 at 0.3543 0.3534 0.3504
Fe ×1 at 0.6448 0.6452 0.6483
Sn ×1 at 0.8572 0.8572 0.8555
P ×1 at 0.2565 0.9460 0.5348
P ×1 at 0.5437 0.2536 0.9498
P ×1 at 0.9526 0.5431 0.2524
P ×1 at 0.0493 0.4500 0.7479
P ×1 at 0.4500 0.7470 0.0526
P ×1 at 0.7443 0.0561 0.4581
O ×1 at 0.1055 0.5078 0.3227
O ×1 at 0.3263 0.1041 0.4898
O ×1 at 0.0654 0.2522 0.9060
O ×1 at 0.5036 0.3243 0.1024
O ×1 at 0.0051 0.6053 0.8203
O ×1 at 0.2496 0.4437 0.5899
O ×1 at 0.2501 0.9015 0.0692
O ×1 at 0.4426 0.5876 0.2519
O ×1 at 0.1817 0.9830 0.3867
O ×1 at 0.5820 0.2542 0.4471
O ×1 at 0.1027 0.9277 0.7370
O ×1 at 0.3928 0.1749 0.9947
O ×1 at 0.6038 0.8214 0.0151
O ×1 at 0.8991 0.0743 0.2621
O ×1 at 0.4162 0.7457 0.5506
O ×1 at 0.8126 0.0262 0.6107
O ×1 at 0.5556 0.4107 0.7484
O ×1 at 0.7501 0.0988 0.9326
O ×1 at 0.7500 0.5551 0.4081
O ×1 at 0.0010 0.3918 0.1758
O ×1 at 0.5003 0.6777 0.8952
O ×1 at 0.9368 0.7475 0.0942
O ×1 at 0.6769 0.8932 0.5117
O ×1 at 0.8928 0.4928 0.6781
Volume 429.0 Å³ per formula unit, formation energy -1881 kcal/mol